# Isostructural Mg2G2Si3O12, G = V, Cr, Mn and Fe, I4_1/acd (No. 142) (computed, machine-learned potential, ±0.7 kcal/mol per atom)

| compound | a (Å) | c (Å) | energy of formation (kcal/mol) |
| --- | --- | --- | --- |
| Mg2V2Si3O12 | 11.510 | 11.698 | -1255 |
| Mg2Cr2Si3O12 | 11.500 | 11.493 | -1183 |
| Mg2Mn2Si3O12 | 11.428 | 11.538 | -1165 |
| Mg2Fe2Si3O12 | 11.642 | 11.291 | -1065 |